# Crystal structures (calculated, ±3 kJ/mol per atom)

### Li5Co5Ti2O12
Space group C2 (No. 5), 48 atoms in the conventional cell
Cell: a = 4.997 Å, b = 8.819 Å, c = 9.763 Å, β = 101.06 °
Li ×4 at 0.2502 0.9192 0.7448; neighbours 6 O at 2.05–2.18 Å
Li ×4 at 0.7504 0.5706 0.2520; neighbours 6 O at 1.99–2.31 Å
Li ×2 at 0.5000 0.5792 0.5000; neighbours 6 O at 2.07–2.13 Å
Ti ×2 at 0.0000 0.7474 0.5000; neighbours 6 O at 1.95–1.99 Å
Ti ×2 at 0.5000 0.7465 0.0000; neighbours 6 O at 1.96–1.98 Å
Co ×2 at 0.0000 0.9144 0.0000; neighbours 6 O at 2.05–2.09 Å
Co ×4 at 0.7464 0.7445 0.7456; neighbours 6 O at 2.07–2.13 Å
Co ×2 at 0.0000 0.5779 0.0000; neighbours 6 O at 2.07 Å
Co ×2 at 0.5000 0.9181 0.5000; neighbours 6 O at 1.93–1.97 Å
O ×4 at 0.1381 0.9058 0.3853; neighbours 2 Co at 1.94–2.07 Å, 1 Ti at 1.99 Å, 3 Li at 2.09–2.11 Å
O ×4 at 0.3844 0.9030 0.1192; neighbours 1 Ti at 1.96 Å, 2 Li at 2.05–2.16 Å, 3 Co at 2.05–2.11 Å
O ×4 at 0.8638 0.7454 0.1202; neighbours 1 Ti at 1.97 Å, 3 Co at 2.08–2.13 Å, 2 Li at 2.15–2.17 Å
O ×4 at 0.3698 0.7643 0.6118; neighbours 2 Co at 1.93–2.08 Å, 1 Ti at 1.96 Å, 3 Li at 2.05–2.31 Å
O ×4 at 0.8950 0.5847 0.6139; neighbours 1 Ti at 1.95 Å, 2 Co at 1.97–2.13 Å, 3 Li at 1.99–2.15 Å
O ×4 at 0.6137 0.5892 0.8777; neighbours 1 Ti at 1.98 Å, 2 Li at 2.01–2.18 Å, 3 Co at 2.07–2.09 Å
Volume 211.1 Å³ per formula unit, formation energy -4908 kJ/mol

### Li2Co2TiO6
Space group Cmce (No. 64), 44 atoms in the conventional cell
Cell: a = 8.468 Å, b = 4.897 Å, c = 9.870 Å
Li ×8 at 0.2500 0.4129 0.2500; neighbours 4 O at 1.97–2.01 Å
Ti ×4 at 0.5000 0.0000 0.5000; neighbours 6 O at 1.94–1.97 Å
Co ×8 at 0.3352 0.5000 0.5000; neighbours 6 O at 1.90–1.93 Å
O ×8 at 0.5000 0.1626 0.1024; neighbours 2 Co at 1.90 Å, 1 Ti at 1.94 Å
O ×16 at 0.8281 0.6692 0.3942; neighbours 2 Co at 1.92 Å, 2 Li at 1.97–2.01 Å, 1 Ti at 1.97 Å
Volume 102.3 Å³ per formula unit, formation energy -2234 kJ/mol

### Li3CoTi2O6
Space group Cm (No. 8), 24 atoms in the conventional cell
Cell: a = 12.732 Å, b = 2.924 Å, c = 5.924 Å, β = 105.81 °
Li ×2 at 0.8335 0.5000 0.1694; neighbours 6 O at 2.04–2.13 Å
Li ×2 at 0.9956 0.0000 0.4899; neighbours 6 O at 2.07–2.19 Å
Li ×2 at 0.6713 0.0000 0.8375; neighbours 6 O at 1.99–2.20 Å
Ti ×2 at 0.9863 0.0000 0.9746; neighbours 6 O at 1.88–2.15 Å, 2 Co at 2.60 Å
Ti ×2 at 0.6768 0.0000 0.3458; neighbours 6 O at 1.84–2.11 Å
Co ×2 at 0.8401 0.5000 0.6877; neighbours 6 O at 2.05–2.17 Å, 2 Ti at 2.60 Å
O ×2 at 0.5070 0.0000 0.7639; neighbours 2 Ti at 1.99 Å, 3 Li at 2.02–2.16 Å, 1 Co at 2.05 Å
O ×2 at 0.6636 0.5000 0.5591; neighbours 2 Ti at 1.97 Å, 3 Li at 2.07–2.19 Å, 1 Co at 2.17 Å
O ×2 at 0.6608 0.5000 0.1082; neighbours 3 Ti at 2.00–2.15 Å, 3 Li at 2.13–2.20 Å
O ×2 at 0.5049 0.0000 0.2208; neighbours 3 Ti at 2.03–2.11 Å, 3 Li at 2.12–2.19 Å
O ×2 at 0.8265 0.0000 0.4136; neighbours 1 Ti at 1.84 Å, 3 Li at 2.08 Å, 2 Co at 2.16 Å
O ×2 at 0.8339 0.0000 0.9296; neighbours 1 Ti at 1.88 Å, 3 Li at 1.99–2.04 Å, 2 Co at 2.06 Å
Volume 106.1 Å³ per formula unit, formation energy -3015 kJ/mol

### Li2CoTi3O8
Space group P4_332 (No. 212), 56 atoms in the conventional cell
Cell: a = 8.349 Å
Li ×8 at 0.9985 0.9985 0.9985; neighbours 4 O at 1.97 Å
Ti ×12 at 0.1278 0.1222 0.6250; neighbours 6 O at 1.91–2.01 Å
Co ×4 at 0.1250 0.8750 0.3750; neighbours 6 O at 2.10 Å
O ×24 at 0.1056 0.1256 0.3905; neighbours 2 Ti at 1.91–1.97 Å, 1 Li at 1.98 Å, 1 Co at 2.10 Å
O ×8 at 0.1120 0.6120 0.8880; neighbours 1 Li at 1.97 Å, 3 Ti at 2.01 Å
Volume 145.5 Å³ per formula unit, formation energy -3817 kJ/mol
Same arrangement of atoms: Li2Fe3SbO8, Li2CoMn3O8, Li2Fe3BiO8, Li2NiSi3O8

### Li3Co2Ti2O8
Space group P-1 (No. 2), 15 atoms in the conventional cell
Cell: a = 5.722 Å, b = 5.727 Å, c = 5.829 Å, α = 61.64 °, β = 61.85 °, γ = 61.17 °
Li ×1 at 0.0000 0.5000 0.5000; neighbours 6 O at 2.16–2.19 Å
Li ×1 at 0.0000 0.5000 0.0000; neighbours 6 O at 2.02–2.08 Å
Li ×1 at 0.5000 0.5000 0.5000; neighbours 6 O at 2.13–2.19 Å
Ti ×1 at 0.5000 0.5000 0.0000; neighbours 6 O at 1.92–1.97 Å
Ti ×1 at 0.0000 0.0000 0.0000; neighbours 6 O at 1.95–1.99 Å
Co ×1 at 0.5000 0.0000 0.5000; neighbours 6 O at 2.05–2.11 Å
Co ×1 at 0.5000 0.0000 0.0000; neighbours 6 O at 1.95–1.97 Å
O ×2 at 0.7173 0.7493 0.7787; neighbours 1 Ti at 1.92 Å, 2 Co at 1.95–2.05 Å, 2 Li at 2.08–2.19 Å
O ×2 at 0.7356 0.2422 0.7809; neighbours 1 Co at 1.97 Å, 2 Ti at 1.97–1.99 Å, 2 Li at 2.13–2.16 Å
O ×2 at 0.2495 0.2262 0.7758; neighbours 2 Co at 1.95–2.08 Å, 1 Ti at 1.96 Å, 3 Li at 2.06–2.17 Å
O ×2 at 0.7536 0.2553 0.2164; neighbours 2 Ti at 1.94 Å, 2 Li at 2.02–2.19 Å, 1 Co at 2.11 Å
Volume 139.8 Å³ per formula unit, formation energy -3422 kJ/mol

### Li2Co2TiO5
Space group P-1 (No. 2), 20 atoms in the conventional cell
Cell: a = 4.067 Å, b = 5.922 Å, c = 7.812 Å, α = 102.59 °, β = 105.04 °, γ = 90.10 °
Li ×2 at 0.1887 0.1159 0.3869; neighbours 6 O at 1.97–2.33 Å
Li ×1 at 0.0000 0.5000 0.0000; neighbours 6 O at 2.03–2.12 Å
Li ×1 at 0.0000 0.0000 0.0000; neighbours 6 O at 2.03–2.17 Å
Ti ×2 at 0.4249 0.1807 0.7951; neighbours 6 O at 1.84–2.19 Å
Co ×2 at 0.7984 0.3900 0.5995; neighbours 6 O at 1.98–2.37 Å
Co ×2 at 0.5987 0.3071 0.1964; neighbours 6 O at 2.04–2.12 Å
O ×2 at 0.8910 0.1904 0.8042; neighbours 2 Ti at 1.88–2.19 Å, 3 Li at 2.05–2.08 Å, 1 Co at 2.15 Å
O ×2 at 0.6914 0.0879 0.3827; neighbours 1 Ti at 1.84 Å, 3 Li at 2.02–2.33 Å, 2 Co at 2.12–2.13 Å
O ×2 at 0.1063 0.3174 0.2115; neighbours 3 Li at 1.97–2.17 Å, 3 Co at 1.98–2.04 Å
O ×2 at 0.3030 0.3695 0.6126; neighbours 1 Ti at 1.96 Å, 1 Li at 2.00 Å, 4 Co at 2.03–2.37 Å
O ×1 at 0.5000 0.5000 0.0000; neighbours 2 Li at 2.03 Å, 2 Co at 2.07 Å, 2 Ti at 2.16 Å
O ×1 at 0.5000 0.0000 0.0000; neighbours 2 Li at 2.03 Å, 2 Co at 2.07 Å, 2 Ti at 2.07 Å
Volume 88.5 Å³ per formula unit, formation energy -2074 kJ/mol